Crystal structures (calculated, machine-learned potential, ±0.03 eV per atom)

### KBaB5O9
Space group P2_1/c (No. 14), 64 atoms in the conventional cell
Cell: a = 6.695 Å, b = 8.294 Å, c = 14.183 Å, β = 92.91 °
K ×4 at 0.9864 0.8619 0.0978
Ba ×4 at 0.4267 0.5383 0.2250
B ×4 at 0.2968 0.7233 0.8983
B ×4 at 0.3403 0.1940 0.0708
B ×4 at 0.4335 0.6866 0.5580
B ×4 at 0.8952 0.0124 0.6900
B ×4 at 0.9613 0.7856 0.8201
O ×4 at 0.3793 0.1548 0.9793
O ×4 at 0.2557 0.5535 0.8739
O ×4 at 0.9419 0.8893 0.2943
O ×4 at 0.4911 0.2514 0.6313
O ×4 at 0.1492 0.3233 0.5954
O ×4 at 0.4061 0.8376 0.1492
O ×4 at 0.8323 0.1715 0.1600
O ×4 at 0.7147 0.2488 0.5015
O ×4 at 0.1292 0.3705 0.7633
Volume 196.6 Å³ per formula unit, formation energy -45.78 eV per formula unit

---

### KBaBP2O8
Space group Cc (No. 9), 52 atoms in the conventional cell
Cell: a = 10.120 Å, b = 10.105 Å, c = 8.658 Å, β = 124.01 °
K ×4 at 0.6964 0.9255 0.2545
Ba ×4 at 0.3109 0.8088 0.2532
B ×4 at 0.6245 0.3644 0.4999
P ×4 at 0.4465 0.1712 0.2461
P ×4 at 0.5511 0.5698 0.2530
O ×4 at 0.4620 0.0324 0.3159
O ×4 at 0.5359 0.1951 0.1556
O ×4 at 0.6202 0.6965 0.3623
O ×4 at 0.8743 0.0607 0.1621
O ×4 at 0.4926 0.2722 0.4062
O ×4 at 0.2687 0.2147 0.1052
O ×4 at 0.1448 0.9465 0.3767
O ×4 at 0.0968 0.0461 0.1094
Volume 183.5 Å³ per formula unit, formation energy -37.38 eV per formula unit

---

### KBaYB2O6
Space group R3m (No. 160), 33 atoms in the conventional cell
Cell: a = 5.410 Å, c = 17.617 Å
K ×3 at 0.3333 0.6667 0.4471
Ba ×3 at 0.6667 0.3333 0.5419
Y ×3 at 0.6667 0.3333 0.3350
B ×3 at 0.0000 0.0000 0.4143
B ×3 at 0.0000 0.0000 0.5888
O ×9 at 0.8526 0.1474 0.4138
O ×9 at 0.1471 0.8529 0.5883
Volume 148.8 Å³ per formula unit, formation energy -34.79 eV per formula unit